Relaxed crystal structures (computed, ±0.03 eV per atom)

### LiCuSbO4
Space group P4_322 (No. 95), 28 atoms in the conventional cell
Cell: a = 6.185 Å, c = 7.804 Å
Li ×4 at 0.0000 0.1979 0.0000
Cu ×4 at 0.2551 0.2551 0.6250
Sb ×4 at 0.2209 0.5000 0.2500
O ×8 at 0.0247 0.2626 0.2694
O ×8 at 0.2692 0.4604 0.9997
Volume 74.6 Å³ per formula unit, formation energy -10.81 eV per formula unit

### Li2CuSbO5
Space group P1 (No. 1), 18 atoms in the conventional cell
Cell: a = 5.029 Å, b = 5.425 Å, c = 7.732 Å, α = 104.57 °, β = 100.02 °, γ = 105.94 °
Li ×1 at 0.2075 0.9084 0.3419
Li ×1 at 0.4188 0.2988 0.8161
Li ×1 at 0.6021 0.7148 0.2373
Li ×1 at 0.7637 0.0940 0.6030
Cu ×1 at 0.0178 0.5092 0.0054
Cu ×1 at 0.6924 0.8984 0.9080
Sb ×1 at 0.0902 0.6846 0.6902
Sb ×1 at 0.8875 0.2959 0.2977
O ×1 at 0.0059 0.0140 0.8156
O ×1 at 0.3354 0.6570 0.9184
O ×1 at 0.1366 0.3434 0.5428
O ×1 at 0.2124 0.5216 0.2267
O ×1 at 0.4654 0.9228 0.7022
O ×1 at 0.5780 0.0820 0.3592
O ×1 at 0.7949 0.4740 0.7790
O ×1 at 0.8880 0.6712 0.4463
O ×1 at 0.6958 0.3518 0.0686
O ×1 at 0.9108 0.9483 0.1428
Volume 94.7 Å³ per formula unit, formation energy -14.02 eV per formula unit

### Li4Cu3SbO8
Space group C2/m (No. 12), 32 atoms in the conventional cell
Cell: a = 10.531 Å, b = 5.744 Å, c = 5.725 Å, β = 120.92 °
Li ×2 at 0.0000 0.5000 0.5000
Li ×4 at 0.2500 0.2500 0.0000
Li ×2 at 0.5000 0.5000 0.5000
Cu ×4 at 0.2500 0.7500 0.5000
Cu ×2 at 0.0000 0.5000 0.0000
Sb ×2 at 0.0000 0.0000 0.0000
O ×4 at 0.2238 0.5000 0.2489
O ×8 at 0.0170 0.7536 0.7771
O ×4 at 0.2201 0.0000 0.2359
Volume 148.5 Å³ per formula unit, formation energy -24.36 eV per formula unit

### Li5Cu5Sb2O12
Space group P1 (No. 1), 24 atoms in the conventional cell
Cell: a = 5.140 Å, b = 5.212 Å, c = 10.118 Å, α = 81.95 °, β = 84.37 °, γ = 64.96 °
Li ×1 at 0.6899 0.1670 0.2569
Li ×1 at 0.7363 0.3218 0.7159
Li ×1 at 0.0658 0.0682 0.5049
Li ×1 at 0.0824 0.6509 0.7174
Li ×1 at 0.3262 0.8444 0.2576
Cu ×1 at 0.0123 0.4984 0.2541
Cu ×1 at 0.3791 0.3936 0.4926
Cu ×1 at 0.9401 0.9553 0.9950
Cu ×1 at 0.6335 0.6139 0.0065
Cu ×1 at 0.4738 0.9802 0.7480
Sb ×1 at 0.7134 0.7373 0.4937
Sb ×1 at 0.3022 0.2772 0.0089
O ×1 at 0.4126 0.0754 0.3985
O ×1 at 0.6882 0.4768 0.3723
O ×1 at 0.9984 0.6066 0.9127
O ×1 at 0.0028 0.7820 0.3616
O ×1 at 0.6167 0.3345 0.9033
O ×1 at 0.2550 0.0111 0.9045
O ×1 at 0.7571 0.9803 0.6170
O ×1 at 0.4179 0.6511 0.6060
O ×1 at 0.0223 0.2164 0.1424
O ×1 at 0.0182 0.4097 0.5942
O ×1 at 0.3376 0.5208 0.1342
O ×1 at 0.6182 0.9272 0.1016
Volume 242.9 Å³ per formula unit, formation energy -36.78 eV per formula unit

### Li2Cu3Se4O14
Space group C2/c (No. 15), 92 atoms in the conventional cell
Cell: a = 20.837 Å, b = 4.976 Å, c = 14.340 Å, β = 129.17 °
Li ×8 at 0.6796 0.4937 0.8749
Cu ×8 at 0.6141 0.0010 0.9694
Cu ×4 at 0.0000 0.0000 0.5000
Se ×8 at 0.1855 0.9671 0.5996
Se ×8 at 0.4170 0.9781 0.7925
O ×8 at 0.4173 0.7794 0.8853
O ×8 at 0.5030 0.1569 0.8669
O ×8 at 0.4044 0.7916 0.6887
O ×8 at 0.3414 0.1923 0.7333
O ×8 at 0.2222 0.6832 0.5834
O ×8 at 0.1718 0.1675 0.4926
O ×8 at 0.0865 0.8283 0.5131
Volume 288.2 Å³ per formula unit, formation energy -25.88 eV per formula unit

### Li10CuSi2O10
Space group P-1 (No. 2), 46 atoms in the conventional cell
Cell: a = 5.127 Å, b = 5.946 Å, c = 15.271 Å, α = 100.71 °, β = 97.50 °, γ = 90.48 °
Li ×2 at 0.2480 0.5139 0.9867
Li ×2 at 0.6642 0.2030 0.8266
Li ×2 at 0.7453 0.6358 0.8673
Li ×2 at 0.4829 0.8564 0.7295
Li ×2 at 0.9663 0.0680 0.7326
Li ×2 at 0.9372 0.6441 0.7337
Li ×2 at 0.5600 0.3287 0.6450
Li ×2 at 0.2022 0.0491 0.6088
Li ×2 at 0.1896 0.5614 0.6087
Li ×2 at 0.8594 0.2642 0.5390
Cu ×2 at 0.9772 0.0116 0.9200
Si ×2 at 0.2668 0.4012 0.7956
Si ×2 at 0.6828 0.7771 0.5612
O ×2 at 0.4618 0.4437 0.8911
O ×2 at 0.8138 0.8982 0.8068
O ×2 at 0.9522 0.3880 0.8032
O ×2 at 0.3449 0.1546 0.7380
O ×2 at 0.3148 0.5893 0.7350
O ×2 at 0.8229 0.0265 0.6117
O ×2 at 0.8074 0.5711 0.6112
O ×2 at 0.3717 0.7869 0.5712
O ×2 at 0.2572 0.2741 0.5430
O ×2 at 0.0404 0.2444 0.0181
Volume 226.6 Å³ per formula unit, formation energy -54.82 eV per formula unit

### Li2CuSiO4
Space group Pnma (No. 62), 32 atoms in the conventional cell
Cell: a = 10.415 Å, b = 6.196 Å, c = 4.954 Å
Li ×8 at 0.4130 0.9980 0.1905
Cu ×4 at 0.3428 0.2500 0.6968
Si ×4 at 0.1722 0.2500 0.1810
O ×8 at 0.4016 0.9664 0.7889
O ×4 at 0.3206 0.2500 0.2870
O ×4 at 0.6680 0.2500 0.6475
Volume 79.9 Å³ per formula unit, formation energy -18.52 eV per formula unit

### Li2CuSiO4
Space group Pna2_1 (No. 33), 32 atoms in the conventional cell
Cell: a = 10.809 Å, b = 5.091 Å, c = 5.961 Å
Li ×4 at 0.5725 0.2875 0.8675
Li ×4 at 0.6587 0.6869 0.1212
Cu ×4 at 0.6639 0.6829 0.6269
Si ×4 at 0.5945 0.1947 0.3657
O ×4 at 0.5430 0.6745 0.8607
O ×4 at 0.5870 0.8764 0.3736
O ×4 at 0.6693 0.2971 0.5883
O ×4 at 0.6667 0.2896 0.1378
Volume 82.0 Å³ per formula unit, formation energy -18.47 eV per formula unit